Mixtures of solids and their lowest-energy products at 0 K (computed, from a machine-learned potential)

Lu2O3 + PbO: no products of lower energy found
CeCl3 + TbCl3: no products of lower energy found
TcO2 + P2O5: no products of lower energy found
CoBr2 + NiBr2: no products of lower energy found
Re2O7 + Ce2O3 → 2 CeO2 + 2 ReO3   -78 ± 5 kcal/mol
ZnCl2 + 2 RbCl → Rb2ZnCl4   -12 ± 1.2 kcal/mol

* * *

Median bond lengths in relaxed crystals

bond: Lu(III)–O, Lu(III)–O, Lu(III)–O
neighbours: 6, 7, 8
average length, median (Å): 2.22, 2.33, 2.34
average length, middle 80% (Å): 2.18–2.25, 2.29–2.38, 2.29–2.38
crystals: 55, 10, 14
example: CsLuP2O7, Lu2O3, Lu3Sc3Al2O12

* * *

Mixtures of solids and their lowest-energy products at 0 K

Lu2O3 + Tc: no products of lower energy found
LaF3 + TlF: no products of lower energy found
BaBr2 + Al: no products of lower energy found
5 Nd2S3 + 4 As2S3 = 8 AsS + Nd10S19   -55 ± 90 kJ/mol
Nd2Te3 + Ir: no products of lower energy found
LiBr + Sm: no products of lower energy found
BaS + Lu: no products of lower energy found
YF3 + Er: no products of lower energy found

* * *

Lu2O3 + Rh2O3 -> 2 LuRhO3
Formation energies (eV): Lu2O3 -19.87; Rh2O3 -4.28; LuRhO3 -12.28.
ΔE = 2×(-12.28) − 1×(-19.87) − 1×(-4.28) = -0.41 ± 0.17 eV

Ho2Te3 + SnTe: no products of lower energy found

TlCl3 + 3 Na -> Tl + 3 NaCl
Formation energies (eV): TlCl3 -3.25; Na 0.00; Tl 0.00; NaCl -4.28.
ΔE = 1×(0.00) + 3×(-4.28) − 1×(-3.25) − 3×(0.00) = -9.59 ± 0.14 eV

* * *

Reactions of solids, 0 K

2 Lu2O3 + 3 HfTe2 ⟶ 2 Lu2Te3 + 3 HfO2
Formation energies (kcal/mol): Lu2O3 -458.3; HfTe2 -68.5; Lu2Te3 -181.9; HfO2 -268.2.
ΔE = 2×(-181.9) + 3×(-268.2) − 2×(-458.3) − 3×(-68.5) ≈ -46 ± 13 kcal/mol

2 MgI2 + HfCl4 ⟶ 2 MgCl2 + HfI4
Formation energies (kcal/mol): MgI2 -88; HfCl4 -240; MgCl2 -154; HfI4 -119.
ΔE = 2×(-154) + 1×(-119) − 2×(-88) − 1×(-240) = -11 ± 1.8 kcal/mol

3 Rb2O + Ga2Te3 ⟶ 3 Rb2Te + Ga2O3
Formation energies (kcal/mol): Rb2O -77.4; Ga2Te3 -47.1; Rb2Te -81.1; Ga2O3 -262.6.
ΔE = 3×(-81.1) + 1×(-262.6) − 3×(-77.4) − 1×(-47.1) ≈ -227 ± 10 kcal/mol

CaSe + ZnS ⟶ CaS + ZnSe
Formation energies (kcal/mol): CaSe -106.7; ZnS -48.3; CaS -113.6; ZnSe -42.6.
ΔE = 1×(-113.6) + 1×(-42.6) − 1×(-106.7) − 1×(-48.3) ≈ -1 ± 3 kcal/mol

Li3N + 3 AgI ⟶ 3 LiI + Ag3N
Formation energies (kcal/mol): Li3N -40; AgI -15; LiI -65; Ag3N 76.
ΔE = 3×(-65) + 1×(76) − 1×(-40) − 3×(-15) = -34 ± 8 kcal/mol

4 GaI3 + 3 HfTe2 ⟶ 2 Ga2Te3 + 3 HfI4
Formation energies (kcal/mol): GaI3 -53.7; HfTe2 -68.5; Ga2Te3 -47.1; HfI4 -118.6.
ΔE = 2×(-47.1) + 3×(-118.6) − 4×(-53.7) − 3×(-68.5) ≈ -30 ± 17 kcal/mol

2 AgF + MgS ⟶ Ag2S + MgF2
Formation energies (kcal/mol): AgF -48.8; MgS -80.5; Ag2S -7.1; MgF2 -269.4.
ΔE = 1×(-7.1) + 1×(-269.4) − 2×(-48.8) − 1×(-80.5) ≈ -98 ± 3 kcal/mol

Ca3N2 + 3 CdSe ⟶ 3 CaSe + Cd3N2
Formation energies (kcal/mol): Ca3N2 -97; CdSe -35; CaSe -107; Cd3N2 55.
ΔE = 3×(-107) + 1×(55) − 1×(-97) − 3×(-35) = -64 ± 9 kcal/mol

3 CdO + 2 ScN ⟶ Cd3N2 + Sc2O3
Formation energies (kcal/mol): CdO -61.4; ScN -98.5; Cd3N2 54.6; Sc2O3 -459.5.
ΔE = 1×(54.6) + 1×(-459.5) − 3×(-61.4) − 2×(-98.5) ≈ -24 ± 8 kcal/mol

Cd3N2 + Gd2S3 ⟶ 3 CdS + 2 GdN
Formation energies (kcal/mol): Cd3N2 54.60; Gd2S3 -276.12; CdS -36.93; GdN -80.63.
ΔE = 3×(-36.93) + 2×(-80.63) − 1×(54.60) − 1×(-276.12) ≈ -51 ± 8 kcal/mol

* * *

RLuO3 in Pnma (No. 62): R = Pr, Sm, Dy and Ho (±0.03 eV/atom)

compound	a (Å)	b (Å)	c (Å)	R–O distance (Å)	formation energy (eV/atom)
PrLuO3	5.963	8.275	5.730	2.32	-3.837
SmLuO3	5.922	8.239	5.660	2.28	-3.833
DyLuO3	5.854	8.229	5.576	2.23	-3.864
HoLuO3	5.834	8.239	5.554	2.22	-3.871